## Crystal structures of TlMnCl3 (calculated, machine-learned potential, ±3 kJ/mol)

a) Pm-3m, 124.6 Å³ per formula unit, energy above the lowest 9.7 kJ/mol; a = 4.994 Å
   Mn (0.500, 0.500, 0.500): 6 Cl at 2.50 Å
   Tl (0.000, 0.000, 0.000): 12 Cl at 3.53 Å
   Cl (0.000, 0.500, 0.500): 2 Mn at 2.50 Å, 4 Tl at 3.53 Å
b) Pnma, 123.5 Å³ per formula unit, energy above the lowest 5.3 kJ/mol; a = 7.037 Å, b = 10.031 Å, c = 6.999 Å
   Mn (0.500, 0.500, 0.500): 6 Cl at 2.52 Å
   Tl (0.465, 0.750, 0.006): 8 Cl at 3.20–3.49 Å
   Cl (0.787, 0.476, 0.712): 2 Mn at 2.52 Å, 3 Tl at 3.20–3.49 Å
   Cl (0.998, 0.250, 0.048): 2 Mn at 2.53 Å, 2 Tl at 3.22–3.28 Å
c) Pnma, 123.1 Å³ per formula unit, energy above the lowest 0.0 kJ/mol; a = 8.889 Å, b = 3.810 Å, c = 14.537 Å
   Mn (0.837, 0.250, 0.444): 6 Cl at 2.44–2.60 Å
   Tl (0.559, 0.250, 0.676): 8 Cl at 3.18–3.34 Å
   Cl (0.278, 0.750, 0.708): 1 Mn at 2.44 Å, 4 Tl at 3.18–3.20 Å
   Cl (0.825, 0.250, 0.003): 2 Mn at 2.53 Å, 3 Tl at 3.32 Å
   Cl (0.477, 0.250, 0.900): 3 Mn at 2.58–2.60 Å, 1 Tl at 3.34 Å

* * *

## Crystal structures of K3TlCl6O2 (±7 meV/atom)

A) P1, 310.0 Å³ per formula unit, relative energy 0 meV/atom
   K: 0 to 6 O at 2.72–3.54 Å, 2 to 8 Cl at 3.00–3.69 Å
   Tl: 6 Cl at 2.37–2.80 Å
   Cl: 1 Tl at 2.37–2.80 Å, 0 to 5 K at 3.00–3.69 Å
   O: 0 to 2 O at 1.20–1.47 Å, 1 to 3 K at 2.72–3.54 Å

B) P1, 314.7 Å³ per formula unit, relative energy 3 meV/atom
   K: 0 to 8 O at 2.69–3.53 Å, 2 to 8 Cl at 3.01–3.71 Å
   Tl: 5 to 6 Cl at 2.38–2.79 Å
   Cl: 0 to 1 Tl at 2.38–2.79 Å, 0 to 5 K at 3.01–3.71 Å
   O: 0 to 2 O at 1.20–1.27 Å, 0 to 3 K at 2.69–3.53 Å